# Relaxed crystal structures (calculated, ±0.05 eV per atom)

### NbPt3
Space group P2_1/m (No. 11), 16 atoms in the conventional cell
Cell: a = 4.860 Å, b = 5.528 Å, c = 9.272 Å, β = 100.57 °
Nb ×2 at 0.6198 0.2500 0.8768; neighbours 12 Pt at 2.73–2.83 Å, 4 Nb at 3.90 Å
Nb ×2 at 0.7879 0.2500 0.3726; neighbours 12 Pt at 2.73–2.83 Å, 4 Nb at 3.90–3.96 Å
Pt ×2 at 0.2071 0.2500 0.6279; neighbours 4 Nb at 2.76–2.83 Å, 8 Pt at 2.77–2.80 Å
Pt ×2 at 0.3875 0.2500 0.1238; neighbours 4 Nb at 2.73–2.76 Å, 8 Pt at 2.76–2.84 Å
Pt ×4 at 0.1197 0.0004 0.8742; neighbours 8 Pt at 2.76–2.83 Å, 4 Nb at 2.78–2.80 Å
Pt ×4 at 0.7078 0.0010 0.6228; neighbours 8 Pt at 2.75–2.84 Å, 4 Nb at 2.79–2.83 Å
Volume 61.2 Å³ per formula unit, formation energy -2.75 eV per formula unit

### CaZrGeO5
Space group P-1 (No. 2), 16 atoms in the conventional cell
Cell: a = 5.563 Å, b = 5.766 Å, c = 7.428 Å, α = 104.32 °, β = 101.79 °, γ = 107.35 °
Ca ×2 at 0.8463 0.1796 0.2068; neighbours 8 O at 2.27–3.11 Å
Zr ×1 at 0.5000 0.5000 0.5000; neighbours 6 O at 2.03–2.13 Å
Zr ×1 at 0.5000 0.5000 0.0000; neighbours 6 O at 2.01–2.13 Å
Ge ×2 at 0.8147 0.1753 0.7504; neighbours 4 O at 1.74–1.77 Å
O ×2 at 0.3982 0.5703 0.7492; neighbours 2 Zr at 2.01–2.03 Å, 1 Ca at 2.27 Å
O ×2 at 0.1026 0.2533 0.9424; neighbours 1 Ge at 1.77 Å, 1 Zr at 2.13 Å, 2 Ca at 2.59–2.70 Å
O ×2 at 0.7811 0.8757 0.6025; neighbours 1 Ge at 1.74 Å, 1 Zr at 2.10 Å, 1 Ca at 2.41 Å
O ×2 at 0.1876 0.6072 0.3748; neighbours 1 Ge at 1.74 Å, 1 Zr at 2.13 Å, 2 Ca at 2.44–3.11 Å
O ×2 at 0.4260 0.8366 0.1272; neighbours 1 Ge at 1.76 Å, 1 Zr at 2.13 Å, 2 Ca at 2.41–2.59 Å
Volume 105.1 Å³ per formula unit, formation energy -24.71 eV per formula unit

### SrRe7N10
Space group Pc (No. 7), 36 atoms in the conventional cell
Cell: a = 7.213 Å, b = 6.742 Å, c = 10.931 Å, β = 107.63 °
Sr ×2 at 0.8921 0.0264 0.6585; neighbours 8 N at 2.65–3.41 Å
Re ×2 at 0.5291 0.9835 0.8219; neighbours 4 N at 1.84–2.08 Å, 3 Re at 2.59–2.75 Å
Re ×2 at 0.3443 0.0301 0.9893; neighbours 4 N at 1.88–1.96 Å, 2 Re at 2.59–2.75 Å
Re ×2 at 0.0607 0.4069 0.0575; neighbours 4 N at 1.79–2.02 Å, 2 Re at 2.57–2.68 Å
Re ×2 at 0.6871 0.4245 0.9873; neighbours 4 N at 1.92–2.13 Å, 3 Re at 2.57–2.71 Å
Re ×2 at 0.8753 0.6060 0.8432; neighbours 4 N at 1.88–1.97 Å, 2 Re at 2.67 Å
Re ×2 at 0.3749 0.6630 0.8871; neighbours 4 N at 1.98–2.07 Å, 3 Re at 2.63–2.75 Å
Re ×2 at 0.4800 0.3620 0.7226; neighbours 4 N at 1.90–1.94 Å, 1 Re at 2.75 Å
N ×2 at 0.7652 0.8638 0.8390; neighbours 2 Re at 1.84–1.91 Å, 2 Sr at 2.65–3.41 Å
N ×2 at 0.5781 0.1509 0.9736; neighbours 3 Re at 1.93–1.99 Å, 1 Sr at 2.81 Å
N ×2 at 0.2414 0.9277 0.8140; neighbours 3 Re at 1.96–2.08 Å, 1 Sr at 2.66 Å
N ×2 at 0.1244 0.1615 0.0208; neighbours 2 Re at 1.79–1.94 Å, 1 Sr at 2.86 Å
N ×2 at 0.2624 0.5215 0.7227; neighbours 3 Re at 1.90–2.01 Å
N ×2 at 0.4379 0.0998 0.6487; neighbours 3 Re at 1.88–1.97 Å, 1 Sr at 3.28 Å
N ×2 at 0.8786 0.3816 0.1635; neighbours 3 Re at 1.97–2.02 Å, 1 Sr at 2.75 Å
N ×2 at 0.1387 0.6010 0.9417; neighbours 3 Re at 1.88–2.02 Å
N ×2 at 0.7547 0.3469 0.8165; neighbours 3 Re at 1.93–2.13 Å, 1 Sr at 3.11 Å
N ×2 at 0.5175 0.5665 0.0613; neighbours 3 Re at 1.92–1.98 Å
Volume 253.3 Å³ per formula unit, formation energy 4.76 eV per formula unit